# CaTcO3 polymorphs (computed, machine-learned potential, ±7 meV/atom)

a) R-3c, 58.0 Å³ per formula unit, energy above the lowest 29 meV/atom; a = 5.529 Å, c = 13.145 Å
   Ca (0.333, 0.667, 0.417): 9 O at 2.30–2.75 Å
   Tc (0.333, 0.667, 0.167): 6 O at 1.99 Å
   O (0.000, 0.416, 0.750): 2 Tc at 1.99 Å, 3 Ca at 2.30–2.75 Å
b) Cm, 59.5 Å³ per formula unit, energy above the lowest 136 meV/atom; a = 5.523 Å, b = 5.521 Å, c = 3.905 Å, β = 90.2 °
   Ca (0.491, 0.500, 0.016): 12 O at 2.63–2.90 Å
   Tc (0.999, 0.500, 0.486): 6 O at 1.95 Å
   O (0.750, 0.751, 0.477): 2 Tc at 1.95 Å, 4 Ca at 2.63–2.90 Å
   O (0.001, 0.500, 0.985): 2 Tc at 1.95 Å, 4 Ca at 2.71–2.82 Å
c) Pnma, 57.5 Å³ per formula unit, energy above the lowest 0 meV/atom; a = 5.547 Å, b = 7.699 Å, c = 5.385 Å
   Ca (0.446, 0.250, 0.513): 8 O at 2.30–2.70 Å
   Tc (0.500, 0.000, 0.000): 6 O at 2.00 Å
   O (0.029, 0.250, 0.406): 2 Tc at 2.00 Å, 2 Ca at 2.30–2.38 Å
   O (0.703, 0.049, 0.700): 2 Tc at 2.00 Å, 3 Ca at 2.33–2.70 Å

* * *

# CaCd4Tc4O12 polymorphs (±3 kcal/mol)

1) P1, 257.2 Å³ per formula unit, energy above the lowest 0.0 kcal/mol
   Ca: 7 O at 2.24–3.06 Å
   Cd: 3 to 7 O at 2.16–2.59 Å, 0 to 1 Cd at 2.66 Å
   Tc: 5 to 6 O at 1.93–2.09 Å
   O: 1 to 2 Tc at 1.93–2.09 Å, 1 to 2 Cd at 2.16–2.59 Å, 0 to 1 Ca at 2.24–3.06 Å
2) P1, 263.0 Å³ per formula unit, energy above the lowest 22.0 kcal/mol
   Ca: 7 O at 2.26–3.13 Å
   Cd: 4 to 5 O at 2.13–2.53 Å
   Tc: 5 to 6 O at 1.95–2.20 Å
   O: 1 to 2 Tc at 1.95–2.20 Å, 0 to 3 Cd at 2.13–2.53 Å, 0 to 1 Ca at 2.26–3.13 Å

* * *

# Mixtures of solids and their lowest-energy products at 0 K

3 TcCl4 + 4 Ho ⟶ 3 Tc + 4 HoCl3   -2703 ± 40 kJ/mol
PbF4 + WF6: no products of lower energy found
SiO2 + P2O5 ⟶ SiP2O7   -118 ± 16 kJ/mol
Y2O3 + Ho: no products of lower energy found
PmI3 + Hg: no products of lower energy found
UO3 + 2 Sc ⟶ U + Sc2O3   -680 ± 11 kJ/mol

* * *

3 TcCl4 + 4 Lu ⟶ 3 Tc + 4 LuCl3
Formation energies (kJ/mol): TcCl4 -389.0; Lu 0.0; Tc 0.0; LuCl3 -953.2.
ΔE = 3×(0.0) + 4×(-953.2) − 3×(-389.0) − 4×(0.0) ≈ -2646 ± 40 kJ/mol

Gd2Te3 + 3 Ba ⟶ 2 Gd + 3 BaTe
Formation energies (kJ/mol): Gd2Te3 -790.6; Ba 0.0; Gd 0.0; BaTe -405.5.
ΔE = 2×(0.0) + 3×(-405.5) − 1×(-790.6) − 3×(0.0) ≈ -426 ± 30 kJ/mol

Cs2Se + Pb: no products of lower energy found

Sb2O5 + Ag ⟶ SbO2 + AgSbO3
Formation energies (kJ/mol): Sb2O5 -1018; Ag 0; SbO2 -461; AgSbO3 -595.
ΔE = 1×(-461) + 1×(-595) − 1×(-1018) − 1×(0) = -38 ± 15 kJ/mol

PtTe + Pb ⟶ PtPbTe
Formation energies (kJ/mol): PtTe -59; Pb 0; PtPbTe -107.
ΔE = 1×(-107) − 1×(-59) − 1×(0) = -48 ± 11 kJ/mol

26 MoO3 + 13 WO2 ⟶ Mo17O47 + 9 MoO2 + 13 WO3
Formation energies (kJ/mol): MoO3 -752.99; WO2 -593.28; Mo17O47 -12148.44; MoO2 -588.01; WO3 -850.90.
ΔE = 1×(-12148.44) + 9×(-588.01) + 13×(-850.90) − 26×(-752.99) − 13×(-593.28) ≈ -1212 ± 60 kJ/mol

3 YCl3 + 3 Tm ⟶ Y + 3 TmCl2 + Y2Cl3
Formation energies (kJ/mol): YCl3 -1017.9; Tm 0.0; Y 0.0; TmCl2 -725.5; Y2Cl3 -1046.6.
ΔE = 1×(0.0) + 3×(-725.5) + 1×(-1046.6) − 3×(-1017.9) − 3×(0.0) ≈ -169 ± 30 kJ/mol

9 ZrTe2 + 12 Tb ⟶ 12 TbTe + 2 Zr2Te + Zr5Te4
Formation energies (kJ/mol): ZrTe2 -297.12; Tb 0.00; TbTe -300.79; Zr2Te -229.38; Zr5Te4 -866.23.
ΔE = 12×(-300.79) + 2×(-229.38) + 1×(-866.23) − 9×(-297.12) − 12×(0.00) ≈ -2260 ± 140 kJ/mol

* * *

# TcCl3 polymorphs (±0.6 kcal/mol)

a) C2/m, 84.4 Å³ per formula unit, relative energy 0.0 kcal/mol; a = 6.007 Å, b = 9.559 Å, c = 6.189 Å, β = 108.3 °
   Tc (0.000, 0.857, 0.000): 6 Cl at 2.31–2.43 Å, 1 Tc at 2.73 Å
   Cl (0.751, 0.500, 0.270): 2 Tc at 2.31 Å
   Cl (0.237, 0.331, 0.221): 2 Tc at 2.41–2.43 Å
b) R-3m, 98.5 Å³ per formula unit, relative energy 0.3 kcal/mol; a = 10.103 Å, c = 20.058 Å
   Tc (0.253, 0.747, 0.893): 5 Cl at 2.23–2.59 Å, 2 Tc at 2.42 Å
   Cl (0.687, 0.843, 0.224): 2 Tc at 2.38 Å
   Cl (0.228, 0.772, 0.777): 2 Tc at 2.37–2.59 Å
   Cl (0.230, 0.770, 0.002): 1 Tc at 2.23 Å

* * *

# Mixtures of solids and their lowest-energy products at 0 K

TcCl4 + 4 Ag = Tc + 4 AgCl
Formation energies (eV): TcCl4 −4.03; Ag 0.00; Tc 0.00; AgCl −1.32.
ΔE = 1×(0.00) + 4×(−1.32) − 1×(−4.03) − 4×(0.00) = −1.25 ± 0.18 eV

2 Cr2Te3 + 15 Ir = 4 CrIr3 + 3 IrTe2
Formation energies (eV): Cr2Te3 −1.77; Ir 0.00; CrIr3 −0.91; IrTe2 −0.98.
ΔE = 4×(−0.91) + 3×(−0.98) − 2×(−1.77) − 15×(0.00) = −3.04 ± 1 eV

Sb2Se3 + 3 Be = 2 Sb + 3 BeSe
Formation energies (eV): Sb2Se3 −1.391; Be 0.000; Sb 0.000; BeSe −2.106.
ΔE = 2×(0.000) + 3×(−2.106) − 1×(−1.391) − 3×(0.000) ≈ −4.93 ± 0.3 eV

9 PtF4 + 8 U = 9 Pt + 4 U2F9
Formation energies (eV): PtF4 −6.2665; U 0.0000; Pt 0.0000; U2F9 −41.9185.
ΔE = 9×(0.0000) + 4×(−41.9185) − 9×(−6.2665) − 8×(0.0000) ≈ −111.28 ± 0.8 eV

ScI3 + SnI2: no products of lower energy found

2 UTe3 + 3 Zr = U2Te3 + 3 ZrTe
Formation energies (eV): UTe3 −3.385; Zr 0.000; U2Te3 −5.637; ZrTe −2.197.
ΔE = 1×(−5.637) + 3×(−2.197) − 2×(−3.385) − 3×(0.000) ≈ −5.46 ± 0.4 eV

3 MnBr2 + 2 Sc = 3 Mn + 2 ScBr3
Formation energies (eV): MnBr2 −3.9715; Sc 0.0000; Mn 0.0000; ScBr3 −7.3696.
ΔE = 3×(0.0000) + 2×(−7.3696) − 3×(−3.9715) − 2×(0.0000) ≈ −2.82 ± 0.2 eV

Er2O3 + Os: no products of lower energy found

Cr2Te3 + Al2Te3: no products of lower energy found

3 TlBr3 + 2 Ir = 2 IrBr3 + 3 TlBr
Formation energies (eV): TlBr3 −2.09; Ir 0.00; IrBr3 −1.48; TlBr −1.71.
ΔE = 2×(−1.48) + 3×(−1.71) − 3×(−2.09) − 2×(0.00) = −1.82 ± 0.3 eV